Relaxed crystal structures (calculated, from a machine-learned potential, ±0.03 eV per atom)

TlGeSbO5
Space group Pna2_1 (No. 33), 64 atoms in the conventional cell
Cell: a = 13.297 Å, b = 6.633 Å, c = 10.743 Å
Tl ×4 at 0.1066 0.2973 0.9222
Tl ×4 at 0.3887 0.2143 0.6506
Ge ×4 at 0.1826 0.4870 0.5001
Ge ×4 at 0.4958 0.6823 0.7485
Sb ×4 at 0.3806 0.4898 0.9974
Sb ×4 at 0.2432 0.7418 0.7546
O ×4 at 0.7172 0.5468 0.6304
O ×4 at 0.6041 0.2174 0.5301
O ×4 at 0.9003 0.3390 0.2677
O ×4 at 0.7627 0.9630 0.6261
O ×4 at 0.2740 0.4421 0.3857
O ×4 at 0.2267 0.0304 0.3768
O ×4 at 0.9958 0.0463 0.1096
O ×4 at 0.3868 0.8274 0.7415
O ×4 at 0.4839 0.5029 0.8655
O ×4 at 0.1112 0.6961 0.4594
Volume 118.4 Å³ per formula unit, formation energy -13.10 eV per formula unit

Sc2GeO5
Space group C2/c (No. 15), 96 atoms in the conventional cell
Cell: a = 10.888 Å, b = 10.458 Å, c = 10.612 Å, β = 93.56 °
Sc ×8 at 0.1545 0.8512 0.9384
Sc ×8 at 0.4884 0.8594 0.5700
Sc ×8 at 0.3229 0.6853 0.7546
Ge ×4 at 0.5000 0.1438 0.7500
Ge ×8 at 0.1672 0.8940 0.5439
O ×8 at 0.3026 0.8225 0.6037
O ×8 at 0.8239 0.0466 0.6121
O ×8 at 0.8464 0.0444 0.8868
O ×8 at 0.3336 0.7979 0.9249
O ×8 at 0.6363 0.2307 0.7803
O ×8 at 0.5321 0.6934 0.0465
O ×4 at 0.5000 0.2370 0.2500
O ×8 at 0.5128 0.9516 0.1149
Volume 100.5 Å³ per formula unit, formation energy -26.17 eV per formula unit

Sr3Sc2Ge3O12
Space group Ia-3d (No. 230), 160 atoms in the conventional cell
Cell: a = 12.751 Å
Sr ×24 at 0.1250 0.0000 0.2500
Sc ×16 at 0.0000 0.0000 0.0000
Ge ×24 at 0.3750 0.0000 0.2500
O ×96 at 0.0966 0.2014 0.2885
Volume 259.1 Å³ per formula unit, formation energy -61.10 eV per formula unit
Same arrangement of atoms: Pr3Lu2Ga3O12, Ca3Fe2Ge3O12, Mg3W2Si3O12, Mg3Ga2Si3O12